Relaxed crystal structure (computed, ±0.05 eV per atom)

### Ni2ReN3
Space group Cmce (No. 64), 48 atoms in the conventional cell
Cell: a = 5.733 Å, b = 7.961 Å, c = 12.590 Å
Re ×8 at 0.0000 0.1861 0.1604; neighbours 4 N at 1.83–1.92 Å
Ni ×8 at 0.2470 0.0000 0.5000; neighbours 4 N at 1.92–1.99 Å
Ni ×8 at 0.5000 0.2574 0.0464; neighbours 2 N at 1.84 Å
N ×8 at 0.2500 0.2029 0.2500; neighbours 2 Re at 1.83 Å
N ×8 at 0.5000 0.4691 0.1068; neighbours 3 Ni at 1.85–1.99 Å, 1 Re at 1.86 Å
N ×8 at 0.0000 0.1188 0.5709; neighbours 3 Ni at 1.84–1.92 Å, 1 Re at 1.92 Å
Volume 71.8 Å³ per formula unit, formation energy 2.40 eV per formula unit